Mg2LaE in Fm-3m (No. 225): E = Sm, Dy, Ho and Yb (calculated, from a machine-learned potential, ±5 kJ/mol per atom)

compound  a (Å)  volume per formula unit (Å³)  E–Mg distance (Å)  formation energy from the elements (kJ/mol)
Mg2LaSm   7.782  117.8                         3.37               -45
Mg2LaDy   7.719  115.0                         3.34               -43
Mg2LaHo   7.702  114.2                         3.34               -44
Mg2LaYb   7.871  121.9                         3.41               -44

Mg2MSm in Fm-3m (No. 225): M = Ce, Pm, Dy, Er and Tm (±0.05 eV/atom)

compound  a (Å)  volume per formula unit (Å³)  M–Mg distance (Å)  energy of formation (eV/atom)
Mg2CeSm   7.718  114.9                         3.34               -0.099
Mg2PmSm   7.656  112.2                         3.32               -0.117
Mg2DySm   7.585  109.1                         3.28               -0.109
Mg2ErSm   7.563  108.1                         3.27               -0.103
Mg2TmSm   7.558  108.0                         3.27               -0.097

Mg3X in Fm-3m (No. 225): X = Ce, Gd, Tb and Lu (±0.05 eV per atom)

| compound | a (Å) | formation energy from the elements (eV per formula unit) |
| --- | --- | --- |
| Mg3Ce | 7.384 | -0.54 |
| Mg3Gd | 7.301 | -0.38 |
| Mg3Tb | 7.278 | -0.35 |
| Mg3Lu | 7.218 | -0.13 |

Mg3RO4 in Pm-3m (No. 221): R = Ti, V, Mn, Fe, Co, Ni and Zn (±0.03 eV per atom)

| compound | a (Å) | volume per formula unit (Å³) | R–O distance (Å) | formation energy from the elements (eV per formula unit) |
| --- | --- | --- | --- | --- |
| Mg3TiO4 | 4.258 | 77.2 | 2.13 | -22.80 |
| Mg3VO4 | 4.226 | 75.5 | 2.11 | -22.77 |
| Mg3MnO4 | 4.260 | 77.3 | 2.13 | -22.60 |
| Mg3FeO4 | 4.221 | 75.2 | 2.11 | -21.44 |
| Mg3CoO4 | 4.202 | 74.2 | 2.10 | -21.22 |
| Mg3NiO4 | 4.176 | 72.8 | 2.09 | -21.33 |
| Mg3ZnO4 | 4.206 | 74.4 | 2.10 | -22.20 |

Mg3LO4 in Pm-3m (No. 221): L = Ti, Zr and Hf (±3 kJ/mol per atom)

compound  a (Å)  formation energy from the elements (kJ/mol)
Mg3TiO4   4.258  -2200
Mg3ZrO4   4.380  -2024
Mg3HfO4   4.367  -1979

Mg5G in R32 (No. 155): G = Zn, Cd and Hg (±0.05 eV per atom)

compound  a (Å)  c (Å)   volume per formula unit (Å³)  G–Mg distance (Å)  formation energy (eV per formula unit)
Mg5Zn     5.369  15.169  126.2                         3.09               0.05
Mg5Cd     5.431  15.461  131.7                         3.14               −0.17
Mg5Hg     5.383  15.363  128.6                         3.11               −0.57